Crystal structures (calculated, from a machine-learned potential, ±5 kJ/mol per atom)

Li2MnCr3O8
Space group P-1 (No. 2), 14 atoms in the conventional cell
Cell: a = 5.730 Å, b = 5.743 Å, c = 5.765 Å, α = 60.36 °, β = 89.93 °, γ = 60.54 °
Li ×2 at 0.1278 0.7506 0.8689; neighbours 4 O at 1.92–1.99 Å
Mn ×1 at 0.5000 0.0000 0.5000; neighbours 6 O at 1.90–1.92 Å
Cr ×1 at 0.5000 0.5000 0.5000; neighbours 6 O at 1.88–1.96 Å
Cr ×1 at 0.0000 0.5000 0.5000; neighbours 6 O at 1.97–1.99 Å
Cr ×1 at 0.5000 0.0000 0.0000; neighbours 6 O at 1.97 Å
O ×2 at 0.2724 0.4765 0.7349; neighbours 3 Cr at 1.88–1.98 Å, 1 Li at 1.92 Å
O ×2 at 0.2746 0.4666 0.2876; neighbours 2 Cr at 1.92–1.99 Å, 1 Mn at 1.92 Å, 1 Li at 1.99 Å
O ×2 at 0.7146 0.0251 0.7298; neighbours 1 Mn at 1.91 Å, 1 Li at 1.95 Å, 2 Cr at 1.96–1.98 Å
O ×2 at 0.2639 0.0245 0.7306; neighbours 1 Mn at 1.90 Å, 1 Li at 1.92 Å, 2 Cr at 1.97 Å
Volume 136.0 Å³ per formula unit, formation energy -3018 kJ/mol

Mg3H4Si2O9
Space group P6_3cm (No. 185), 36 atoms in the conventional cell
Cell: a = 5.293 Å, c = 14.509 Å
Mg ×6 at 0.0000 0.6683 0.7225; neighbours 6 O at 2.01–2.12 Å
Si ×4 at 0.6667 0.3333 0.5319; neighbours 4 O at 1.59–1.64 Å
H ×2 at 0.0000 0.0000 0.0797; neighbours 1 O at 0.96 Å
H ×6 at 0.0000 0.6529 0.3550; neighbours 1 O at 0.96 Å
O ×2 at 0.0000 0.0000 0.1457; neighbours 1 H at 0.96 Å, 3 Mg at 2.08 Å
O ×4 at 0.6667 0.3333 0.6415; neighbours 1 Si at 1.59 Å, 3 Mg at 2.12 Å
O ×6 at 0.0000 0.5133 0.4906; neighbours 2 Si at 1.64 Å
O ×6 at 0.0000 0.3347 0.7890; neighbours 1 H at 0.96 Å, 3 Mg at 2.01 Å
Volume 176.0 Å³ per formula unit, formation energy -4445 kJ/mol

RbCa3
Space group Fm-3m (No. 225), 16 atoms in the conventional cell
Cell: a = 9.287 Å
Rb ×4 at 0.0000 0.5000 0.0000; neighbours 14 Ca at 4.02–4.64 Å
Ca ×8 at 0.2500 0.7500 0.2500; neighbours 4 Ca at 4.02 Å, 4 Rb at 4.02 Å
Ca ×4 at 0.0000 0.0000 0.0000; neighbours 8 Ca at 4.02 Å, 6 Rb at 4.64 Å
Volume 200.3 Å³ per formula unit, formation energy 76 kJ/mol
Same arrangement of atoms: TaSb3, Ca3Sm, NpAu3

Na2ZrSi3O11
Space group C2/c (No. 15), 68 atoms in the conventional cell
Cell: a = 7.323 Å, b = 12.934 Å, c = 10.008 Å, β = 91.27 °
Na ×4 at 0.0000 0.5000 0.5000; neighbours 8 O at 2.35–2.90 Å
Na ×4 at 0.2500 0.2500 0.5000; neighbours 8 O at 2.42–2.76 Å
Zr ×4 at 0.5000 0.5000 0.5000; neighbours 6 O at 2.05–2.12 Å
Si ×8 at 0.2940 0.1013 0.2639; neighbours 4 O at 1.58–1.65 Å
Si ×4 at 0.0000 0.1952 0.7500; neighbours 4 O at 1.59–1.65 Å
O ×8 at 0.6762 0.4360 0.6390; neighbours 1 Si at 1.58 Å, 1 Zr at 2.05 Å, 1 Na at 2.90 Å
O ×8 at 0.5184 0.3682 0.3855; neighbours 1 Si at 1.59 Å, 1 Zr at 2.06 Å, 1 Na at 2.76 Å
O ×8 at 0.7289 0.4287 0.9113; neighbours 1 Si at 1.61 Å, 1 Zr at 2.12 Å, 2 Na at 2.35–2.48 Å
O ×8 at 0.1777 0.2726 0.7331; neighbours 2 Si at 1.64 Å, 1 Na at 2.42 Å
O ×4 at 0.5000 0.0508 0.2500; neighbours 2 Si at 1.65 Å, 2 Na at 2.59 Å
O ×8 at 0.5572 0.1793 0.5925; neighbours 2 Na at 2.53–2.58 Å
Volume 236.9 Å³ per formula unit, formation energy -3989 kJ/mol